BaCa3 polymorphs (calculated, ±0.6 kcal/mol)

a) Fm-3m, 186.9 Å³ per formula unit, relative energy 0.2 kcal/mol
   Ba: 14 Ca at 3.93–4.54 Å
   Ca: 4 Ca at 3.93 Å, 4 Ba at 3.93 Å
   Ca: 8 Ca at 3.93 Å, 6 Ba at 4.54 Å
b) R-3m, 187.2 Å³ per formula unit, relative energy 1.5 kcal/mol
   Ba: 6 Ba at 4.04 Å, 6 Ca at 4.17 Å
   Ca: 9 Ca at 3.93–4.04 Å, 3 Ba at 4.17 Å
   Ca: 12 Ca at 3.93–4.04 Å
c) I4/mmm, 189.1 Å³ per formula unit, relative energy 0.4 kcal/mol
   Ba: 12 Ca at 4.02–4.16 Å
   Ca: 8 Ca at 4.02–4.16 Å, 4 Ba at 4.02 Å
   Ca: 8 Ca at 4.02 Å, 4 Ba at 4.16 Å
d) P6_3/mmc, 190.9 Å³ per formula unit, relative energy 0.0 kcal/mol
   Ba: 12 Ca at 4.07–4.10 Å
   Ca: 8 Ca at 3.99–4.16 Å, 4 Ba at 4.07–4.10 Å

BaCaBiSbO6 polymorphs (±7 meV/atom)

1) F-43m, 150.6 Å³ per formula unit, energy above the lowest 113 meV/atom; a = 8.446 Å
   Ba: 12 O at 2.99 Å
   Ca: 12 O at 2.99 Å
   Bi: 6 O at 2.26 Å
   Sb: 6 O at 1.97 Å
   O: 1 Sb at 1.97 Å, 1 Bi at 2.26 Å, 2 Ca at 2.99 Å, 2 Ba at 2.99 Å
2) P222, 146.2 Å³ per formula unit, energy above the lowest 0 meV/atom; a = 8.311 Å, b = 8.363 Å, c = 8.411 Å
   Ba: 12 O at 2.66–3.63 Å
   Ca: 4 to 8 O at 2.32–3.15 Å
   Bi: 6 O at 2.18–2.48 Å
   Sb: 6 O at 1.97–2.01 Å
   O: 1 Sb at 1.97–2.01 Å, 1 Bi at 2.18–2.48 Å, 1 to 3 Ba at 2.66–3.63 Å, 1 to 2 Ca at 2.32–3.15 Å